Relaxed crystal structures (computed, ±0.03 eV/atom)

### Mg6HfBO7
Space group P4mm (No. 99), 15 atoms in the conventional cell
Cell: a = 4.010 Å, c = 10.514 Å
Hf ×1 at 0.5000 0.5000 0.9954
Mg ×1 at 0.0000 0.0000 0.5092
Mg ×1 at 0.5000 0.5000 0.5232
Mg ×2 at 0.0000 0.5000 0.2829
Mg ×2 at 0.0000 0.5000 0.7481
B ×1 at 0.0000 0.0000 0.1494
O ×1 at 0.0000 0.0000 0.2881
O ×1 at 0.0000 0.0000 0.6952
O ×1 at 0.5000 0.5000 0.7134
O ×2 at 0.0000 0.5000 0.9348
O ×2 at 0.0000 0.5000 0.4722
Volume 169.1 Å³ per formula unit, formation energy -2.322 eV/atom

### Sm2SbO2
Space group I4/mmm (No. 139), 10 atoms in the conventional cell
Cell: a = 3.884 Å, c = 13.300 Å
Sm ×4 at 0.5000 0.5000 0.1618
Sb ×2 at 0.0000 0.0000 0.0000
O ×4 at 0.0000 0.5000 0.2500
Volume 100.3 Å³ per formula unit, formation energy -2.923 eV/atom

### Li4Ni3Nb2V3O16
Space group P1 (No. 1), 28 atoms in the conventional cell
Cell: a = 5.837 Å, b = 5.845 Å, c = 9.589 Å, α = 89.81 °, β = 89.18 °, γ = 60.16 °
Li ×1 at 0.6943 0.6520 0.0996
Li ×1 at 0.9849 0.0026 0.0104
Li ×1 at 0.9857 0.0040 0.5073
Li ×1 at 0.3377 0.3366 0.5986
Nb ×1 at 0.6595 0.6664 0.4996
Nb ×1 at 0.3063 0.3469 0.0005
V ×1 at 0.8133 0.8336 0.7740
V ×1 at 0.8143 0.3512 0.7826
V ×1 at 0.6422 0.1741 0.2643
Ni ×1 at 0.3389 0.8335 0.7873
Ni ×1 at 0.1727 0.6576 0.2919
Ni ×1 at 0.1723 0.1669 0.2924
O ×1 at 0.8226 0.8378 0.4051
O ×1 at 0.9623 0.5299 0.6551
O ×1 at 0.6887 0.6731 0.8963
O ×1 at 0.9853 0.9998 0.6981
O ×1 at 0.9791 0.0094 0.2007
O ×1 at 0.8264 0.3365 0.4071
O ×1 at 0.5247 0.9688 0.6569
O ×1 at 0.5257 0.5141 0.6590
O ×1 at 0.6556 0.1688 0.9071
O ×1 at 0.3285 0.8340 0.4136
O ×1 at 0.5138 0.4600 0.1581
O ×1 at 0.5114 0.0216 0.1591
O ×1 at 0.3799 0.3091 0.3936
O ×1 at 0.1624 0.6691 0.9088
O ×1 at 0.0575 0.4700 0.1560
O ×1 at 0.1540 0.1730 0.9089
Volume 283.8 Å³ per formula unit, formation energy -2.312 eV/atom

Relaxed crystal structure

### LiFePO4
Space group Pc (No. 7), 28 atoms in the conventional cell
Cell: a = 7.871 Å, b = 5.183 Å, c = 8.444 Å, β = 105.51 °
Li ×2 at 0.1235 0.8335 0.7907; neighbours 4 O at 1.85–2.06 Å
Li ×2 at 0.6425 0.3148 0.6171; neighbours 4 O at 1.87–1.96 Å
Fe ×2 at 0.0546 0.3305 0.9464; neighbours 5 O at 1.95–2.41 Å
Fe ×2 at 0.5169 0.8092 0.7349; neighbours 4 O at 1.96–2.06 Å
P ×2 at 0.7451 0.1848 0.9872; neighbours 4 O at 1.53 Å
P ×2 at 0.2593 0.3119 0.6652; neighbours 4 O at 1.52–1.56 Å
O ×2 at 0.1207 0.7057 0.9983; neighbours 1 P at 1.54 Å, 1 Li at 1.88 Å, 1 Fe at 2.03 Å
O ×2 at 0.6758 0.9073 0.9475; neighbours 1 P at 1.54 Å, 1 Li at 1.91 Å, 1 Fe at 1.96 Å
O ×2 at 0.1884 0.1935 0.8018; neighbours 1 P at 1.54 Å, 1 Li at 1.93 Å, 1 Fe at 1.95 Å
O ×2 at 0.2880 0.6081 0.6951; neighbours 1 P at 1.56 Å, 2 Fe at 2.03–2.41 Å, 1 Li at 2.06 Å
O ×2 at 0.7795 0.3151 0.8355; neighbours 1 P at 1.53 Å, 1 Li at 1.87 Å, 1 Fe at 2.12 Å
O ×2 at 0.4283 0.1745 0.6602; neighbours 1 P at 1.52 Å, 1 Li at 1.96 Å, 1 Fe at 2.06 Å
O ×2 at 0.6109 0.6666 0.5551; neighbours 1 P at 1.54 Å, 1 Li at 1.90 Å, 1 Fe at 2.00 Å
O ×2 at 0.9277 0.8131 0.6112; neighbours 1 P at 1.54 Å, 1 Li at 1.85 Å, 1 Fe at 2.06 Å
Volume 83.0 Å³ per formula unit, formation energy -2.309 eV/atom